# Relaxed crystal structures (calculated, machine-learned potential, ±1.2 kcal/mol per atom)

### BC2N
Space group P222_1 (No. 17), 8 atoms in the conventional cell
Cell: a = 3.581 Å, b = 3.629 Å, c = 3.587 Å
B ×2 at 0.2472 0.5000 0.5000; neighbours 2 C at 1.57 Å, 2 N at 1.58 Å
C ×2 at 0.2458 0.0000 0.0000; neighbours 2 C at 1.54 Å, 2 N at 1.55 Å
C ×2 at 0.0000 0.2430 0.2500; neighbours 2 C at 1.54 Å, 2 B at 1.57 Å
N ×2 at 0.5000 0.2415 0.7500; neighbours 2 C at 1.55 Å, 2 B at 1.58 Å
Volume 23.3 Å³ per formula unit, formation energy -17 kcal/mol

---

### TlSbP2S6
Space group P2_1 (No. 4), 20 atoms in the conventional cell
Cell: a = 6.577 Å, b = 7.520 Å, c = 9.604 Å, β = 91.67 °
Tl ×2 at 0.8071 0.7844 0.4954; neighbours 9 S at 3.21–3.50 Å
Sb ×2 at 0.6856 0.5016 0.0176; neighbours 4 S at 2.54–2.81 Å
P ×2 at 0.7031 0.2993 0.3073; neighbours 3 S at 1.96–2.07 Å, 1 P at 2.21 Å
P ×2 at 0.8058 0.0767 0.1756; neighbours 3 S at 1.99–2.07 Å, 1 P at 2.21 Å
S ×2 at 0.5834 0.8863 0.1762; neighbours 1 P at 2.05 Å, 1 Sb at 2.67 Å, 1 Tl at 3.45 Å
S ×2 at 0.9137 0.4877 0.2688; neighbours 1 P at 2.02 Å, 1 Sb at 2.81 Å, 2 Tl at 3.21–3.25 Å
S ×2 at 0.8304 0.1920 0.9808; neighbours 1 P at 2.07 Å, 1 Sb at 2.54 Å
S ×2 at 0.4441 0.3786 0.1971; neighbours 1 P at 2.07 Å, 1 Sb at 2.55 Å, 1 Tl at 3.50 Å
S ×2 at 0.9304 0.4881 0.7446; neighbours 1 P at 1.99 Å, 2 Tl at 3.30–3.35 Å
S ×2 at 0.6735 0.2145 0.4989; neighbours 1 P at 1.96 Å, 3 Tl at 3.21–3.45 Å
Volume 237.4 Å³ per formula unit, formation energy -83 kcal/mol

---

### Mg6NiBiO8
Space group P4/mmm (No. 123), 16 atoms in the conventional cell
Cell: a = 4.421 Å, c = 8.728 Å
Mg ×1 at 0.0000 0.0000 0.0000; neighbours 6 O at 2.19–2.21 Å
Mg ×1 at 0.0000 0.0000 0.5000; neighbours 6 O at 2.17–2.21 Å
Mg ×4 at 0.0000 0.5000 0.7731; neighbours 6 O at 1.98–2.38 Å
Ni ×1 at 0.5000 0.5000 0.0000; neighbours 6 O at 2.05–2.21 Å
Bi ×1 at 0.5000 0.5000 0.5000; neighbours 6 O at 2.21–2.32 Å
O ×2 at 0.5000 0.5000 0.7653; neighbours 1 Ni at 2.05 Å, 4 Mg at 2.21 Å, 1 Bi at 2.32 Å
O ×2 at 0.0000 0.0000 0.7488; neighbours 6 Mg at 2.17–2.22 Å
O ×2 at 0.0000 0.5000 0.0000; neighbours 4 Mg at 1.98–2.21 Å, 2 Ni at 2.21 Å
O ×2 at 0.0000 0.5000 0.5000; neighbours 2 Bi at 2.21 Å, 4 Mg at 2.21–2.38 Å
Volume 170.6 Å³ per formula unit, formation energy -845 kcal/mol
Same arrangement of atoms: Mg6NbVO8, Mg6CuMnO8, Mg6ZnCdO8, LiMg6GaO8

---

### RbRe
Space group C2 (No. 5), 16 atoms in the conventional cell
Cell: a = 6.594 Å, b = 11.459 Å, c = 7.013 Å, β = 91.15 °
Rb ×4 at 0.9967 0.1672 0.7634; neighbours 8 Rb at 3.32–4.28 Å, 9 Re at 3.72–4.17 Å
Rb ×2 at 0.5000 0.3340 0.5000; neighbours 8 Re at 3.51–4.30 Å, 9 Rb at 3.81–4.28 Å
Rb ×2 at 0.0000 0.5006 0.5000; neighbours 6 Re at 3.75–3.79 Å, 9 Rb at 3.81–4.28 Å
Re ×2 at 0.5000 0.3330 0.0000; neighbours 3 Re at 2.42 Å, 8 Rb at 3.51–4.17 Å
Re ×4 at 0.1825 0.4394 0.0005; neighbours 3 Re at 2.41–2.42 Å, 8 Rb at 3.73–4.30 Å
Re ×2 at 0.5000 0.1219 0.0000; neighbours 3 Re at 2.41 Å, 8 Rb at 3.72–4.27 Å
Volume 66.2 Å³ per formula unit, formation energy 65 kcal/mol

---

### NiH4Cl2
Space group P1 (No. 1), 21 atoms in the conventional cell
Cell: a = 4.275 Å, b = 7.364 Å, c = 9.797 Å, α = 86.18 °, β = 84.88 °, γ = 89.77 °
Ni ×1 at 0.8398 0.2755 0.7801; neighbours 3 H at 1.43–1.60 Å, 2 Cl at 2.16–2.37 Å
Ni ×1 at 0.0651 0.9626 0.2625; neighbours 7 H at 1.43–1.78 Å, 1 Cl at 2.23 Å
Ni ×1 at 0.4084 0.5808 0.0575; neighbours 5 Cl at 2.26–2.42 Å
H ×1 at 0.8733 0.0738 0.3791; neighbours 1 Ni at 1.61 Å
H ×1 at 0.9722 0.9964 0.4230; neighbours 1 Ni at 1.62 Å
H ×1 at 0.1004 0.1341 0.7279; neighbours 1 Ni at 1.60 Å
H ×1 at 0.8928 0.0534 0.1335; neighbours 1 Ni at 1.62 Å
H ×1 at 0.4291 0.8250 0.7408; neighbours 1 Cl at 1.32 Å
H ×1 at 0.9968 0.9710 0.1003; neighbours 1 Ni at 1.64 Å
H ×1 at 0.7626 0.1719 0.9070; neighbours 1 Ni at 1.43 Å
H ×1 at 0.1212 0.5632 0.5894; neighbours 1 Cl at 1.30 Å
H ×1 at 0.4216 0.0891 0.2411; neighbours 1 Ni at 1.78 Å
H ×1 at 0.2926 0.1633 0.2337; neighbours 1 Ni at 1.76 Å
H ×1 at 0.0135 0.0890 0.8008; neighbours 1 Ni at 1.57 Å
H ×1 at 0.8092 0.8356 0.2802; neighbours 1 Ni at 1.43 Å
Cl ×1 at 0.9547 0.4257 0.5604; neighbours 1 H at 1.30 Å, 1 Ni at 2.37 Å
Cl ×1 at 0.4116 0.8256 0.6065; neighbours 1 H at 1.32 Å
Cl ×1 at 0.4349 0.4356 0.8434; neighbours 2 Ni at 2.16–2.41 Å
Cl ×1 at 0.3563 0.7107 0.2791; neighbours 2 Ni at 2.23–2.42 Å
Cl ×1 at 0.8945 0.4600 0.1106; neighbours 2 Ni at 2.34–2.37 Å
Cl ×1 at 0.4495 0.8578 0.9431; neighbours 1 Ni at 2.26 Å
Volume 102.2 Å³ per formula unit, formation energy -37 kcal/mol

---

### KPrSmSbO6
Space group P1 (No. 1), 10 atoms in the conventional cell
Cell: a = 5.786 Å, b = 5.815 Å, c = 5.833 Å, α = 90.35 °, β = 119.27 °, γ = 118.96 °
K ×1 at 0.4939 0.7445 0.2450; neighbours 12 O at 2.59–3.34 Å
Pr ×1 at 0.5000 0.2273 0.7768; neighbours 7 O at 2.39–3.35 Å
Sm ×1 at 0.0002 0.4978 0.5023; neighbours 6 O at 2.26–2.34 Å
Sb ×1 at 0.0003 0.9991 0.0000; neighbours 6 O at 1.97–2.00 Å
O ×1 at 0.9706 0.2830 0.8185; neighbours 1 Sb at 2.00 Å, 1 Sm at 2.26 Å, 2 Pr at 2.47–3.35 Å, 2 K at 2.69–3.33 Å
O ×1 at 0.9396 0.6784 0.1377; neighbours 1 Sb at 1.98 Å, 1 Sm at 2.32 Å, 1 Pr at 2.45 Å, 2 K at 2.77–3.12 Å
O ×1 at 0.4692 0.2076 0.1781; neighbours 1 Sb at 1.99 Å, 1 Sm at 2.26 Å, 1 Pr at 2.43 Å, 2 K at 2.79–3.07 Å
O ×1 at 0.5322 0.8254 0.7960; neighbours 1 Sb at 1.99 Å, 1 Sm at 2.27 Å, 1 Pr at 2.43 Å, 2 K at 2.76–3.13 Å
O ×1 at 0.9870 0.8231 0.6994; neighbours 1 Sb at 1.97 Å, 1 Sm at 2.26 Å, 1 Pr at 2.54 Å, 2 K at 2.59–3.34 Å
O ×1 at 0.1071 0.2138 0.3461; neighbours 1 Sb at 2.00 Å, 1 Sm at 2.34 Å, 1 Pr at 2.39 Å, 2 K at 2.99–3.08 Å
Volume 142.0 Å³ per formula unit, formation energy -646 kcal/mol